Relaxed crystal structure (computed, ±0.05 eV/atom)

Sc3TlC
Space group Pm-3m (No. 221), 5 atoms in the conventional cell
Cell: a = 4.511 Å
Sc ×3 at 0.5000 0.0000 0.0000; neighbours 2 C at 2.26 Å, 4 Tl at 3.19 Å, 8 Sc at 3.19 Å
Tl ×1 at 0.5000 0.5000 0.5000; neighbours 12 Sc at 3.19 Å
C ×1 at 0.0000 0.0000 0.0000; neighbours 6 Sc at 2.26 Å
Volume 91.8 Å³ per formula unit, formation energy -0.792 eV/atom

* * *

Relaxed crystal structures (±1.2 kcal/mol per atom)

CSe2
Space group Cmce (No. 64), 12 atoms in the conventional cell
Cell: a = 6.552 Å, b = 5.773 Å, c = 8.901 Å
C ×4 at 0.0000 0.5000 0.0000
Se ×8 at 0.0000 0.2786 0.1252
Volume 84.2 Å³ per formula unit, formation energy 46 kcal/mol

---

SiC
Space group R3m (No. 160), 30 atoms in the conventional cell
Cell: a = 3.072 Å, c = 37.695 Å
Si ×3 at 0.6667 0.3333 0.2500
Si ×3 at 0.3333 0.6667 0.3167
Si ×3 at 0.3333 0.6667 0.1167
Si ×3 at 0.0000 0.0000 0.1834
Si ×3 at 0.0000 0.0000 0.0500
C ×3 at 0.6667 0.3333 0.2000
C ×3 at 0.3333 0.6667 0.2665
C ×3 at 0.3333 0.6667 0.0666
C ×3 at 0.0000 0.0000 0.1334
C ×3 at 0.0000 0.0000 0.0001
Volume 20.5 Å³ per formula unit, formation energy -17 kcal/mol
Same arrangement of atoms: ZnS

---

SiC
Space group P3m1 (No. 156), 28 atoms in the conventional cell
Cell: a = 3.072 Å, c = 35.170 Å
Si ×1 at 0.0000 0.0000 0.1428
Si ×1 at 0.3333 0.6667 0.6428
Si ×1 at 0.3333 0.6667 0.2142
Si ×1 at 0.6667 0.3333 0.0715
Si ×1 at 0.0000 0.0000 0.8571
Si ×1 at 0.0000 0.0000 0.5714
Si ×1 at 0.3333 0.6667 0.7858
Si ×1 at 0.3333 0.6667 0.3571
Si ×1 at 0.3333 0.6667 1.0000
Si ×1 at 0.0000 0.0000 0.4285
Si ×1 at 0.6667 0.3333 0.9285
Si ×1 at 0.6667 0.3333 0.2857
Si ×1 at 0.6667 0.3333 0.5000
Si ×1 at 0.6667 0.3333 0.7143
C ×1 at 0.0000 0.0000 0.1964
C ×1 at 0.6667 0.3333 0.3394
C ×1 at 0.0000 0.0000 0.9107
C ×1 at 0.3333 0.6667 0.8393
C ×1 at 0.3333 0.6667 0.4107
C ×1 at 0.6667 0.3333 0.5537
C ×1 at 0.3333 0.6667 0.2678
C ×1 at 0.6667 0.3333 0.7680
C ×1 at 0.6667 0.3333 0.9821
C ×1 at 0.3333 0.6667 0.6964
C ×1 at 0.3333 0.6667 0.0537
C ×1 at 0.0000 0.0000 0.4821
C ×1 at 0.0000 0.0000 0.6250
C ×1 at 0.6667 0.3333 0.1250
Volume 20.5 Å³ per formula unit, formation energy -17 kcal/mol
Same arrangement of atoms: ZnS

---

Si5C3
Space group R3 (No. 146), 24 atoms in the conventional cell
Cell: a = 8.770 Å, c = 6.227 Å
Si ×3 at 0.6667 0.3333 0.1002
Si ×9 at 0.7167 0.5705 0.7118
Si ×3 at 0.6667 0.3333 0.4877
C ×9 at 0.8712 0.3607 0.9805
Volume 138.2 Å³ per formula unit, formation energy 105 kcal/mol

---

SiC2
Space group P4_2/mmc (No. 131), 6 atoms in the conventional cell
Cell: a = 3.168 Å, c = 6.837 Å
Si ×2 at 0.0000 0.0000 0.7500
C ×4 at 0.0000 0.5000 0.4003
Volume 34.3 Å³ per formula unit, formation energy 24 kcal/mol

---

SiC
Space group P6_3mc (No. 186), 16 atoms in the conventional cell
Cell: a = 3.073 Å, c = 20.095 Å
Si ×2 at 0.3333 0.6667 0.8752
Si ×2 at 0.3333 0.6667 0.6250
Si ×2 at 0.0000 0.0000 0.0001
Si ×2 at 0.6667 0.3333 0.7501
C ×2 at 0.3333 0.6667 0.3441
C ×2 at 0.6667 0.3333 0.2187
C ×2 at 0.0000 0.0000 0.5939
C ×2 at 0.3333 0.6667 0.9689
Volume 20.5 Å³ per formula unit, formation energy -17 kcal/mol

---

SiC
Space group P3m1 (No. 156), 38 atoms in the conventional cell
Cell: a = 3.072 Å, c = 47.751 Å
Si ×1 at 0.6667 0.3333 0.7369
Si ×1 at 0.6667 0.3333 0.9473
Si ×1 at 0.6667 0.3333 0.1579
Si ×1 at 0.3333 0.6667 0.6842
Si ×1 at 0.0000 0.0000 0.7894
Si ×1 at 0.3333 0.6667 0.3684
Si ×1 at 0.0000 0.0000 0.4210
Si ×1 at 0.6667 0.3333 0.6316
Si ×1 at 0.0000 0.0000 0.2105
Si ×1 at 0.6667 0.3333 0.5263
Si ×1 at 0.3333 0.6667 0.4737
Si ×1 at 0.0000 0.0000 0.8947
Si ×1 at 0.0000 0.0000 1.0000
Si ×1 at 0.3333 0.6667 0.8421
Si ×1 at 0.3333 0.6667 0.2631
Si ×1 at 0.6667 0.3333 0.3158
Si ×1 at 0.0000 0.0000 0.1053
Si ×1 at 0.0000 0.0000 0.5789
Si ×1 at 0.3333 0.6667 0.0526
C ×1 at 0.0000 0.0000 0.6185
C ×1 at 0.0000 0.0000 0.8289
C ×1 at 0.3333 0.6667 0.7238
C ×1 at 0.6667 0.3333 0.7763
C ×1 at 0.3333 0.6667 0.4079
C ×1 at 0.6667 0.3333 0.3554
C ×1 at 0.6667 0.3333 0.6710
C ×1 at 0.0000 0.0000 0.1447
C ×1 at 0.6667 0.3333 0.9869
C ×1 at 0.0000 0.0000 0.4606
C ×1 at 0.0000 0.0000 0.9342
C ×1 at 0.6667 0.3333 0.1975
C ×1 at 0.3333 0.6667 0.5132
C ×1 at 0.6667 0.3333 0.5657
C ×1 at 0.3333 0.6667 0.3026
C ×1 at 0.0000 0.0000 0.2500
C ×1 at 0.0000 0.0000 0.0394
C ×1 at 0.3333 0.6667 0.8817
C ×1 at 0.3333 0.6667 0.0922
Volume 20.5 Å³ per formula unit, formation energy -17 kcal/mol

---

Si8C3
Space group P-1 (No. 2), 44 atoms in the conventional cell
Cell: a = 4.903 Å, b = 12.139 Å, c = 12.159 Å, α = 61.30 °, β = 89.56 °, γ = 79.93 °
Si ×2 at 0.1823 0.0329 0.3070
Si ×2 at 0.5051 0.0896 0.3973
Si ×2 at 0.4746 0.1736 0.6017
Si ×2 at 0.8751 0.3245 0.5654
Si ×2 at 0.2636 0.4628 0.6159
Si ×2 at 0.2346 0.3949 0.3920
Si ×2 at 0.8187 0.2450 0.4063
Si ×2 at 0.7650 0.2635 0.1684
Si ×2 at 0.8001 0.9209 0.9044
Si ×2 at 0.6438 0.1381 0.0007
Si ×2 at 0.9969 0.3365 0.9787
Si ×2 at 0.6386 0.5927 0.9438
Si ×2 at 0.1603 0.5712 0.7954
Si ×2 at 0.5785 0.4557 0.7832
Si ×2 at 0.8603 0.2049 0.7875
Si ×2 at 0.2988 0.0752 0.8064
C ×2 at 0.8581 0.1221 0.3388
C ×2 at 0.4312 0.2297 0.4269
C ×2 at 0.2604 0.3394 0.5661
C ×2 at 0.6304 0.0875 0.8746
C ×2 at 0.7795 0.2877 0.8847
C ×2 at 0.8438 0.5137 0.8637
Volume 155.6 Å³ per formula unit, formation energy 128 kcal/mol